# Crystal structures (computed, machine-learned potential, ±0.05 eV per atom)

### Nd14Au51
Space group P-6 (No. 174), 65 atoms in the conventional cell
Cell: a = 12.658 Å, c = 9.247 Å
Nd ×3 at 0.1939 0.9931 0.0000
Nd ×3 at 0.4742 0.3380 0.0000
Nd ×3 at 0.9527 0.3986 0.5000
Nd ×3 at 0.7346 0.9516 0.5000
Nd ×2 at 0.3333 0.6667 0.8034
Au ×1 at 0.0000 0.0000 0.5000
Au ×1 at 0.6667 0.3333 0.5000
Au ×6 at 0.8948 0.3338 0.8336
Au ×6 at 0.7765 0.0047 0.8351
Au ×6 at 0.2188 0.0439 0.6526
Au ×6 at 0.4483 0.2835 0.6511
Au ×6 at 0.0634 0.5931 0.7369
Au ×6 at 0.5978 0.7397 0.7319
Au ×2 at 0.0000 0.0000 0.8008
Au ×2 at 0.6667 0.3333 0.8005
Au ×3 at 0.0967 0.4893 0.0000
Au ×3 at 0.5742 0.8469 0.0000
Au ×3 at 0.2232 0.6944 0.5000
Volume 1283.1 Å³ per formula unit, formation energy -39.88 eV per formula unit

---

### Ba5Si8O21
Space group C2/c (No. 15), 136 atoms in the conventional cell
Cell: a = 32.700 Å, b = 4.671 Å, c = 13.854 Å, β = 98.10 °
Ba ×8 at 0.7182 0.4816 0.3838
Ba ×8 at 0.6119 0.9869 0.4450
Ba ×4 at 0.5000 0.5000 0.0000
Si ×8 at 0.6931 0.5596 0.6014
Si ×8 at 0.8347 0.4389 0.2904
Si ×8 at 0.9285 0.5733 0.8391
Si ×8 at 0.9505 0.9223 0.2227
O ×8 at 0.9321 0.0898 0.3106
O ×8 at 0.9373 0.4105 0.7396
O ×8 at 0.8804 0.5188 0.8534
O ×4 at 0.5000 0.5528 0.7500
O ×8 at 0.6961 0.1097 0.1459
O ×8 at 0.6802 0.6087 0.1980
O ×8 at 0.8403 0.9772 0.4935
O ×8 at 0.9349 0.9918 0.6135
O ×8 at 0.7610 0.9917 0.9191
O ×8 at 0.5434 0.0030 0.0621
O ×8 at 0.6680 0.9861 0.8212
Volume 523.7 Å³ per formula unit, formation energy -113.50 eV per formula unit

---

### Li5Cu3F14
Space group P1 (No. 1), 44 atoms in the conventional cell
Cell: a = 6.994 Å, b = 7.023 Å, c = 9.576 Å, α = 94.62 °, β = 92.58 °, γ = 91.77 °
Li ×1 at 0.0998 0.9879 0.4613
Li ×1 at 0.2315 0.1867 0.7713
Li ×1 at 0.2537 0.2735 0.2413
Li ×1 at 0.8022 0.1922 0.2556
Li ×1 at 0.7801 0.2411 0.7184
Li ×1 at 0.5876 0.3931 0.0076
Li ×1 at 0.3001 0.6988 0.2571
Li ×1 at 0.2066 0.6542 0.7705
Li ×1 at 0.7433 0.7716 0.2470
Li ×1 at 0.7733 0.7983 0.7398
Cu ×1 at 0.9779 0.9884 0.0025
Cu ×1 at 0.4770 0.9881 0.0109
Cu ×1 at 0.5052 0.0335 0.5006
Cu ×1 at 0.5110 0.5330 0.5027
Cu ×1 at 0.9824 0.4852 0.9971
Cu ×1 at 0.0092 0.5176 0.4934
F ×1 at 0.0126 0.0505 0.8219
F ×1 at 0.9246 0.9440 0.1839
F ×1 at 0.6760 0.9985 0.6497
F ×1 at 0.7118 0.0221 0.3847
F ×1 at 0.2315 0.0481 0.0724
F ×1 at 0.4551 0.1821 0.8879
F ×1 at 0.5772 0.1914 0.1355
F ×1 at 0.9385 0.2418 0.0620
F ×1 at 0.5610 0.2904 0.5550
F ×1 at 0.9545 0.3114 0.5948
F ×1 at 0.0261 0.3324 0.3420
F ×1 at 0.7556 0.5593 0.4289
F ×1 at 0.1537 0.4235 0.8571
F ×1 at 0.1881 0.5169 0.1234
F ×1 at 0.5880 0.6198 0.6796
F ×1 at 0.4234 0.4598 0.3216
F ×1 at 0.7750 0.4225 0.8710
F ×1 at 0.7937 0.5559 0.1214
F ×1 at 0.2635 0.5025 0.5688
F ×1 at 0.9875 0.6942 0.6482
F ×1 at 0.0805 0.7229 0.3886
F ×1 at 0.4590 0.7749 0.4459
F ×1 at 0.0137 0.7336 0.9395
F ×1 at 0.3771 0.8067 0.8799
F ×1 at 0.5010 0.8129 0.1479
F ×1 at 0.7212 0.9333 0.9416
F ×1 at 0.2896 0.0332 0.6106
F ×1 at 0.3194 0.0723 0.3592
Volume 234.0 Å³ per formula unit, formation energy -48.42 eV per formula unit

---

### Li4Co5Fe3O16
Space group P2/m (No. 10), 28 atoms in the conventional cell
Cell: a = 5.031 Å, b = 2.833 Å, c = 18.621 Å, β = 94.27 °
Li ×2 at 0.2491 0.0000 0.7459
Li ×1 at 0.0000 0.0000 0.0000
Li ×1 at 0.5000 0.0000 0.5000
Fe ×2 at 0.6276 0.0000 0.8689
Fe ×1 at 0.5000 0.5000 0.0000
Co ×2 at 0.2483 0.5000 0.2563
Co ×2 at 0.1260 0.0000 0.3785
Co ×1 at 0.0000 0.5000 0.5000
O ×2 at 0.2256 0.5000 0.0614
O ×2 at 0.0923 0.0000 0.2009
O ×2 at 0.1437 0.0000 0.5565
O ×2 at 0.9802 0.5000 0.3201
O ×2 at 0.6573 0.0000 0.0549
O ×2 at 0.7260 0.5000 0.5626
O ×2 at 0.4678 0.5000 0.8055
O ×2 at 0.6083 0.0000 0.6874
Volume 264.7 Å³ per formula unit, formation energy -41.99 eV per formula unit

* * *

# Crystal structures (±0.05 eV/atom)

### VO3
Space group C2/m (No. 12), 32 atoms in the conventional cell
Cell: a = 11.625 Å, b = 3.619 Å, c = 10.614 Å, β = 94.26 °
V ×4 at 0.4242 0.5000 0.3575; neighbours 6 O at 1.57–2.42 Å
V ×4 at 0.2169 0.0000 0.3549; neighbours 6 O at 1.57–2.67 Å
O ×4 at 0.3873 0.0000 0.3845; neighbours 3 V at 1.89–1.98 Å
O ×4 at 0.0747 0.0000 0.4143; neighbours 3 V at 1.81–2.42 Å
O ×4 at 0.2534 0.5000 0.3929; neighbours 4 V at 1.90–2.67 Å
O ×4 at 0.4276 0.5000 0.2098; neighbours 1 V at 1.57 Å
O ×4 at 0.1936 0.0000 0.2075; neighbours 1 V at 1.57 Å
O ×4 at 0.0484 0.5000 0.0251; neighbours 1 O at 1.21 Å
Volume 55.7 Å³ per formula unit, formation energy -2.017 eV/atom

### LiHfIr2
Space group Fm-3m (No. 225), 16 atoms in the conventional cell
Cell: a = 6.193 Å
Li ×4 at 0.0000 0.0000 0.0000; neighbours 8 Ir at 2.68 Å, 6 Hf at 3.10 Å
Hf ×4 at 0.0000 0.5000 0.0000; neighbours 8 Ir at 2.68 Å, 6 Li at 3.10 Å
Ir ×8 at 0.7500 0.7500 0.2500; neighbours 4 Li at 2.68 Å, 4 Hf at 2.68 Å, 6 Ir at 3.10 Å
Volume 59.4 Å³ per formula unit, formation energy -0.606 eV/atom
Same arrangement of atoms: CrCo2Sb, TiRu2Ge, LiNi2Sb, TiNi2Ga

### MgSi2
Space group P-3m1 (No. 164), 3 atoms in the conventional cell
Cell: a = 3.694 Å, c = 4.830 Å
Mg ×1 at 0.0000 0.0000 0.0000; neighbours 6 Si at 2.87 Å
Si ×2 at 0.6667 0.3333 0.6024; neighbours 3 Si at 2.35 Å, 3 Mg at 2.87 Å
Volume 57.1 Å³ per formula unit, formation energy 0.096 eV/atom
Same arrangement of atoms: MgGe2

### Na2B4O17
Space group P1 (No. 1), 46 atoms in the conventional cell
Cell: a = 8.461 Å, b = 8.464 Å, c = 11.261 Å, α = 72.53 °, β = 71.07 °, γ = 65.11 °
Na ×1 at 0.7743 0.7180 0.5012; neighbours 6 O at 2.14–2.76 Å
Na ×1 at 0.9680 0.4033 0.1201; neighbours 7 O at 2.13–3.05 Å
Na ×1 at 0.9880 0.4111 0.6942; neighbours 7 O at 2.28–2.87 Å
Na ×1 at 0.0349 0.6600 0.8451; neighbours 7 O at 2.24–2.97 Å
B ×1 at 0.9178 0.0861 0.3787; neighbours 3 O at 1.35–1.38 Å
B ×1 at 0.0189 0.0330 0.1480; neighbours 3 O at 1.35–1.39 Å
B ×1 at 0.1195 0.9806 0.6187; neighbours 3 O at 1.36 Å
B ×1 at 0.1200 0.9809 0.8316; neighbours 3 O at 1.35–1.39 Å
B ×1 at 0.0037 0.8261 0.5445; neighbours 3 O at 1.30–1.42 Å
B ×1 at 0.0070 0.8068 0.0576; neighbours 3 O at 1.29–1.42 Å
B ×1 at 0.9029 0.2807 0.5295; neighbours 3 O at 1.30–1.43 Å
B ×1 at 0.0943 0.2155 0.9226; neighbours 3 O at 1.30–1.42 Å
O ×1 at 0.9123 0.9223 0.4441; neighbours 2 B at 1.37–1.42 Å, 1 Na at 2.31 Å
O ×1 at 0.9878 0.8848 0.1592; neighbours 2 B at 1.35–1.42 Å
O ×1 at 0.0283 0.1586 0.6042; neighbours 2 B at 1.36–1.43 Å, 1 Na at 2.48 Å
O ×1 at 0.1618 0.1237 0.8195; neighbours 2 B at 1.36–1.42 Å, 1 Na at 2.52 Å
O ×1 at 0.9588 0.7020 0.6325; neighbours 1 B at 1.30 Å, 3 Na at 2.28–2.56 Å
O ×1 at 0.0082 0.6495 0.0708; neighbours 1 B at 1.29 Å, 2 Na at 2.13–2.45 Å
O ×1 at 0.8185 0.4399 0.5534; neighbours 1 B at 1.30 Å, 2 Na at 2.14–2.36 Å
O ×1 at 0.0201 0.3878 0.9038; neighbours 1 B at 1.30 Å, 3 Na at 2.24–2.40 Å
O ×1 at 0.9508 0.1257 0.2473; neighbours 2 B at 1.38 Å, 1 Na at 2.39 Å
O ×1 at 0.1791 0.8951 0.7290; neighbours 2 B at 1.37–1.39 Å, 1 Na at 2.57 Å
O ×1 at 0.1436 0.8823 0.5340; neighbours 2 B at 1.36–1.41 Å
O ×1 at 0.0113 0.9222 0.9363; neighbours 2 B at 1.35–1.42 Å, 1 Na at 2.62 Å
O ×1 at 0.8834 0.2226 0.4329; neighbours 2 B at 1.35–1.40 Å
O ×1 at 0.1170 0.1081 0.0425; neighbours 2 B at 1.36–1.40 Å, 1 Na at 2.56 Å
O ×1 at 0.7398 0.6582 0.3046; neighbours 2 O at 1.43 Å, 2 Na at 2.54–3.05 Å
O ×1 at 0.5533 0.7263 0.3684; neighbours 2 O at 1.44 Å, 1 Na at 2.72 Å
O ×1 at 0.4464 0.5201 0.5977; neighbours 2 O at 1.43 Å
O ×1 at 0.4878 0.3642 0.6945; neighbours 2 O at 1.43 Å
O ×1 at 0.6371 0.5339 0.8459; neighbours 1 O at 1.21 Å, 1 Na at 2.83 Å
O ×1 at 0.5810 0.9659 0.7837; neighbours 1 O at 1.21 Å
O ×1 at 0.2584 0.2714 0.2125; neighbours 1 O at 1.21 Å, 1 Na at 2.65 Å
O ×1 at 0.4721 0.7607 0.0712; neighbours 1 O at 1.21 Å
O ×1 at 0.4925 0.6276 0.8234; neighbours 1 O at 1.21 Å
O ×1 at 0.6985 0.9684 0.8206; neighbours 1 O at 1.21 Å, 1 Na at 2.97 Å
O ×1 at 0.3079 0.1388 0.2901; neighbours 1 O at 1.21 Å
O ×1 at 0.5864 0.6212 0.1009; neighbours 1 O at 1.21 Å, 1 Na at 3.01 Å
O ×1 at 0.4818 0.0282 0.5206; neighbours 1 O at 1.21 Å, 1 Na at 2.76 Å
O ×1 at 0.6510 0.2339 0.0888; neighbours 1 O at 1.21 Å
O ×1 at 0.4746 0.1790 0.5003; neighbours 1 O at 1.21 Å
O ×1 at 0.6142 0.1721 0.0223; neighbours 1 O at 1.21 Å
O ×1 at 0.6286 0.8345 0.2577; neighbours 2 O at 1.43 Å
O ×1 at 0.3040 0.4662 0.6868; neighbours 2 O at 1.44 Å, 2 Na at 2.65–2.87 Å
O ×1 at 0.1659 0.5249 0.3796; neighbours 1 O at 1.21 Å
O ×1 at 0.2884 0.5779 0.3290; neighbours 1 O at 1.21 Å
Volume 339.7 Å³ per formula unit, formation energy -1.296 eV/atom

### TbNiGe2
Space group Cmcm (No. 63), 16 atoms in the conventional cell
Cell: a = 4.071 Å, b = 16.701 Å, c = 4.096 Å
Tb ×4 at 0.0000 0.3922 0.2500; neighbours 10 Ge at 3.09–3.22 Å, 5 Ni at 3.12–3.57 Å, 6 Tb at 4.07–4.14 Å
Ni ×4 at 0.0000 0.1782 0.2500; neighbours 5 Ge at 2.28–2.37 Å, 5 Tb at 3.12–3.57 Å
Ge ×4 at 0.0000 0.0418 0.2500; neighbours 1 Ni at 2.28 Å, 2 Ge at 2.48 Å, 6 Tb at 3.09–3.22 Å
Ge ×4 at 0.0000 0.2494 0.7500; neighbours 4 Ni at 2.37 Å, 4 Tb at 3.12–3.14 Å
Volume 69.6 Å³ per formula unit, formation energy -0.792 eV/atom

### V4O7F5
Space group P1 (No. 1), 16 atoms in the conventional cell
Cell: a = 5.102 Å, b = 5.110 Å, c = 9.140 Å, α = 91.29 °, β = 104.69 °, γ = 119.57 °
V ×1 at 0.4501 0.6991 0.2246; neighbours 3 O at 1.61–2.19 Å, 3 F at 1.88–2.12 Å
V ×1 at 0.0018 0.0173 0.9734; neighbours 4 O at 1.63–2.26 Å, 2 F at 1.88–2.07 Å
V ×1 at 0.9424 0.4614 0.4929; neighbours 3 O at 1.61–2.19 Å, 3 F at 1.85–2.06 Å
V ×1 at 0.4924 0.2212 0.7325; neighbours 4 O at 1.60–2.01 Å, 2 F at 1.92–2.08 Å
O ×1 at 0.7762 0.4804 0.6247; neighbours 2 V at 1.67–1.93 Å
O ×1 at 0.3339 0.3551 0.1331; neighbours 2 V at 1.67–1.93 Å
O ×1 at 0.3497 0.9022 0.6233; neighbours 2 V at 1.60–2.19 Å
O ×1 at 0.6891 0.1315 0.3855; neighbours 2 V at 1.61–2.19 Å
O ×1 at 0.2384 0.0326 0.8771; neighbours 2 V at 1.64–2.01 Å
O ×1 at 0.8375 0.1954 0.8813; neighbours 2 V at 1.63–2.00 Å
O ×1 at 0.1885 0.7705 0.1288; neighbours 2 V at 1.61–2.26 Å
F ×1 at 0.8523 0.7094 0.3712; neighbours 2 V at 1.85–2.12 Å
F ×1 at 0.7651 0.9445 0.1355; neighbours 2 V at 1.88–2.07 Å
F ×1 at 0.1842 0.3224 0.6300; neighbours 2 V at 1.92 Å
F ×1 at 0.6674 0.6153 0.8878; neighbours 2 V at 1.88–2.08 Å
F ×1 at 0.2810 0.5541 0.3859; neighbours 2 V at 1.88–2.06 Å
Volume 197.3 Å³ per formula unit, formation energy -2.575 eV/atom

### MgV5O12
Space group P1 (No. 1), 18 atoms in the conventional cell
Cell: a = 4.914 Å, b = 4.997 Å, c = 8.969 Å, α = 93.26 °, β = 91.05 °, γ = 110.75 °
Mg ×1 at 0.3670 0.1496 0.5171; neighbours 6 O at 1.92–2.37 Å
V ×1 at 0.9431 0.0565 0.2611; neighbours 6 O at 1.72–2.05 Å
V ×1 at 0.5251 0.0521 0.9737; neighbours 6 O at 1.64–2.44 Å, 2 V at 2.74–2.78 Å
V ×1 at 0.9820 0.5152 0.5223; neighbours 6 O at 1.66–2.14 Å, 1 V at 2.76 Å
V ×1 at 0.5468 0.4134 0.2253; neighbours 6 O at 1.70–2.59 Å, 1 V at 2.78 Å
V ×1 at 0.3622 0.5946 0.7651; neighbours 6 O at 1.66–2.25 Å, 2 V at 2.74–2.76 Å
O ×1 at 0.6941 0.8756 0.8526; neighbours 2 V at 1.76–1.86 Å
O ×1 at 0.1179 0.2876 0.6523; neighbours 2 V at 1.81–1.94 Å, 1 Mg at 2.00 Å
O ×1 at 0.6942 0.2148 0.3754; neighbours 3 V at 1.95–2.05 Å, 1 Mg at 2.01 Å
O ×1 at 0.8073 0.2693 0.1052; neighbours 3 V at 1.79–2.04 Å
O ×1 at 0.4755 0.2912 0.8694; neighbours 2 V at 1.64–2.06 Å
O ×1 at 0.6953 0.5151 0.6170; neighbours 2 V at 1.66–2.25 Å, 1 Mg at 2.10 Å
O ×1 at 0.2373 0.3784 0.3649; neighbours 3 V at 1.92–2.14 Å, 1 Mg at 2.06 Å
O ×1 at 0.6026 0.7335 0.1525; neighbours 3 V at 1.70–2.44 Å
O ×1 at 0.1801 0.6869 0.9001; neighbours 2 V at 1.66–2.07 Å
O ×1 at 0.3155 0.8037 0.6152; neighbours 2 V at 1.81–1.90 Å, 1 Mg at 1.92 Å
O ×1 at 0.9759 0.8031 0.3747; neighbours 3 V at 1.72–2.59 Å, 1 Mg at 2.37 Å
O ×1 at 0.2621 0.1006 0.1274; neighbours 3 V at 1.85–1.97 Å
Volume 205.5 Å³ per formula unit, formation energy -2.427 eV/atom

### AgCuF3
Space group P-1 (No. 2), 20 atoms in the conventional cell
Cell: a = 5.542 Å, b = 5.552 Å, c = 8.053 Å, α = 89.31 °, β = 88.74 °, γ = 86.14 °
Cu ×1 at 0.5000 0.0000 0.0000; neighbours 6 F at 1.89–2.25 Å
Cu ×1 at 0.0000 0.5000 0.0000; neighbours 6 F at 1.88–2.26 Å
Cu ×1 at 0.5000 0.0000 0.5000; neighbours 6 F at 1.88–2.26 Å
Cu ×1 at 0.0000 0.5000 0.5000; neighbours 6 F at 1.88–2.26 Å
Ag ×2 at 0.4878 0.5309 0.2491; neighbours 6 F at 2.37–2.62 Å
Ag ×2 at 0.0033 0.0315 0.2512; neighbours 4 F at 2.38–2.54 Å
F ×2 at 0.2882 0.2888 0.0420; neighbours 2 Cu at 1.95 Å, 1 Ag at 2.48 Å
F ×2 at 0.7637 0.1916 0.9578; neighbours 2 Cu at 1.89–2.26 Å, 2 Ag at 2.40–2.62 Å
F ×2 at 0.2835 0.2824 0.4528; neighbours 2 Cu at 1.95 Å, 1 Ag at 2.44 Å
F ×2 at 0.8083 0.2372 0.5413; neighbours 2 Cu at 1.88–2.26 Å, 2 Ag at 2.43–2.62 Å
F ×2 at 0.5809 0.9773 0.2723; neighbours 2 Cu at 1.88–2.25 Å, 2 Ag at 2.38–2.58 Å
F ×2 at 0.9160 0.4847 0.2278; neighbours 2 Cu at 1.88–2.26 Å, 2 Ag at 2.37–2.54 Å
Volume 61.8 Å³ per formula unit, formation energy -1.573 eV/atom